# Crystal structures of IrC (calculated, from a machine-learned potential, ±0.3 kcal/mol)

1) F-43m, 24.1 Å³ per formula unit, energy above the lowest 0.0 kcal/mol
   Ir: 4 C at 1.98 Å, 12 Ir at 3.24 Å
   C: 4 Ir at 1.98 Å
2) P-6m2, 26.4 Å³ per formula unit, energy above the lowest 14.7 kcal/mol
   Ir: 3 C at 1.91 Å, 8 Ir at 2.79–3.30 Å
   C: 3 Ir at 1.91 Å

* * *

# Crystal structures of IrC4 (±0.8 kcal/mol)

A) P3_121, 40.0 Å³ per formula unit, energy above the lowest 85.6 kcal/mol
   Ir: 8 C at 2.08–2.26 Å, 6 Ir at 3.34–3.46 Å
   C: 2 C at 1.49–1.51 Å, 2 Ir at 2.08–2.26 Å

B) P2_1/c, 41.5 Å³ per formula unit, energy above the lowest 12.9 kcal/mol
   Ir: 5 to 6 C at 2.03–2.32 Å, 3 Ir at 2.57–3.27 Å
   C: 2 to 3 C at 1.42–1.52 Å, 0 to 2 Ir at 2.03–2.32 Å

C) Ccce, 46.2 Å³ per formula unit, energy above the lowest 0.7 kcal/mol
   Ir: 4 C at 2.19 Å, 4 Ir at 3.24 Å
   C: 3 C at 1.40–1.45 Å, 1 Ir at 2.19 Å

D) P1, 43.1 Å³ per formula unit, energy above the lowest 27.8 kcal/mol
   Ir: 6 to 7 C at 2.04–2.64 Å, 2 Ir at 2.83–3.31 Å
   C: 2 to 3 C at 1.42–1.53 Å, 1 to 3 Ir at 2.04–2.64 Å

E) C2/m, 51.7 Å³ per formula unit, energy above the lowest 53.7 kcal/mol
   Ir: 4 C at 2.20 Å, 4 Ir at 3.39 Å
   C: 3 C at 1.41–1.49 Å, 1 Ir at 2.20 Å

F) P-1, 45.8 Å³ per formula unit, energy above the lowest 0.0 kcal/mol
   Ir: 5 C at 1.98–2.34 Å, 3 Ir at 2.74–2.76 Å
   C: 1 to 3 C at 1.38–1.44 Å, 0 to 3 Ir at 1.98–2.34 Å